# Crystal structure (calculated, ±1.2 kcal/mol per atom)

Mg5Si6
Space group Cm (No. 8), 44 atoms in the conventional cell
Cell: a = 28.949 Å, b = 4.136 Å, c = 6.830 Å, β = 99.87 °
Mg ×2 at 0.3319 0.5000 0.8607; neighbours 6 Si at 2.78–3.07 Å, 6 Mg at 3.19–3.39 Å
Mg ×2 at 0.1657 0.5000 0.5784; neighbours 4 Si at 2.69–2.77 Å, 8 Mg at 3.12–3.19 Å
Mg ×2 at 0.2397 0.0000 0.7801; neighbours 5 Si at 2.73–2.87 Å, 7 Mg at 3.12–3.45 Å
Mg ×2 at 0.0929 0.0000 0.3420; neighbours 6 Si at 2.77–3.04 Å, 5 Mg at 3.19–3.34 Å
Mg ×2 at 0.0050 0.5000 0.2675; neighbours 6 Si at 2.76–2.95 Å, 3 Mg at 2.94–3.25 Å
Mg ×2 at 0.3287 0.0000 0.5035; neighbours 5 Si at 2.70–2.92 Å, 4 Mg at 3.19–3.45 Å
Mg ×2 at 0.2062 0.0000 0.3011; neighbours 8 Si at 2.88–3.00 Å, 5 Mg at 3.16–3.36 Å
Mg ×2 at 0.1306 0.0000 0.8692; neighbours 8 Si at 2.84–3.00 Å, 4 Mg at 3.15–3.36 Å
Mg ×2 at 0.4558 0.0000 0.7084; neighbours 10 Si at 2.75–3.10 Å
Mg ×2 at 0.4020 0.0000 0.1742; neighbours 5 Si at 2.62–2.81 Å, 4 Mg at 2.94–3.39 Å
Si ×2 at 0.4536 0.5000 0.3890; neighbours 2 Si at 2.38 Å, 6 Mg at 2.76–3.00 Å
Si ×2 at 0.4319 0.5000 0.9518; neighbours 2 Si at 2.46–2.50 Å, 5 Mg at 2.79–2.86 Å
Si ×2 at 0.1377 0.5000 0.1815; neighbours 2 Si at 2.37 Å, 7 Mg at 2.69–2.95 Å
Si ×2 at 0.1971 0.5000 0.9802; neighbours 2 Si at 2.38–2.40 Å, 7 Mg at 2.74–2.99 Å
Si ×2 at 0.2723 0.5000 0.1925; neighbours 4 Si at 2.40–2.46 Å, 3 Mg at 3.00–3.07 Å
Si ×2 at 0.0175 0.0000 0.9725; neighbours 4 Si at 2.45 Å, 5 Mg at 2.95–3.10 Å
Si ×2 at 0.0728 0.5000 0.6215; neighbours 3 Si at 2.45–2.48 Å, 6 Mg at 2.76–3.00 Å
Si ×2 at 0.2589 0.5000 0.5335; neighbours 1 Si at 2.43 Å, 8 Mg at 2.77–2.92 Å
Si ×2 at 0.3945 0.5000 0.5945; neighbours 2 Si at 2.39–2.50 Å, 5 Mg at 2.75–2.81 Å
Si ×2 at 0.0252 0.0000 0.6206; neighbours 4 Si at 2.38–2.48 Å, 3 Mg at 2.96–3.01 Å
Si ×2 at 0.0637 0.5000 0.9711; neighbours 4 Si at 2.37–2.46 Å, 3 Mg at 2.86–3.00 Å
Si ×2 at 0.3101 0.0000 0.1027; neighbours 2 Si at 2.46 Å, 5 Mg at 2.62–2.79 Å
Volume 201.4 Å³ per formula unit, formation energy 17 kcal/mol

---

# Crystal structures (±5 kJ/mol per atom)

MgSi2
Space group Cm (No. 8), 24 atoms in the conventional cell
Cell: a = 10.872 Å, b = 3.716 Å, c = 11.558 Å, β = 109.13 °
Mg ×2 at 0.2809 0.5000 0.1766
Mg ×2 at 0.8557 0.0000 0.8421
Mg ×2 at 0.7130 0.5000 0.5855
Mg ×2 at 0.4850 0.0000 0.3703
Si ×2 at 0.6968 0.5000 0.9660
Si ×2 at 0.4226 0.0000 0.1000
Si ×2 at 0.6605 0.5000 0.3279
Si ×2 at 0.4132 0.5000 0.6238
Si ×2 at 0.0621 0.0000 0.1057
Si ×2 at 0.5885 0.0000 0.8525
Si ×2 at 0.5556 0.0000 0.6397
Si ×2 at 0.3009 0.5000 0.4097
Volume 55.1 Å³ per formula unit, formation energy 42 kJ/mol

MgSi2
Space group C2/m (No. 12), 24 atoms in the conventional cell
Cell: a = 8.515 Å, b = 3.515 Å, c = 14.506 Å, β = 106.58 °
Mg ×2 at 0.0000 0.5000 0.0000
Mg ×4 at 0.5012 0.5000 0.1762
Mg ×2 at 0.0000 0.0000 0.5000
Si ×4 at 0.7640 0.0000 0.2822
Si ×4 at 0.2482 0.0000 0.0615
Si ×4 at 0.7725 0.0000 0.6014
Si ×4 at 0.4921 0.0000 0.3396
Volume 52.0 Å³ per formula unit, formation energy 73 kJ/mol

Mg9Si5
Space group P1 (No. 1), 28 atoms in the conventional cell
Cell: a = 7.190 Å, b = 7.202 Å, c = 12.352 Å, α = 82.61 °, β = 86.48 °, γ = 61.33 °
Mg ×1 at 0.2449 0.6721 0.6067
Mg ×1 at 0.6544 0.4310 0.4400
Mg ×1 at 0.0142 0.3887 0.5877
Mg ×1 at 0.8925 0.8421 0.4290
Mg ×1 at 0.5175 0.1222 0.5841
Mg ×1 at 0.2045 0.0700 0.4196
Mg ×1 at 0.6001 0.3439 0.0776
Mg ×1 at 0.2432 0.5721 0.9061
Mg ×1 at 0.9842 0.9059 0.0684
Mg ×1 at 0.1920 0.1885 0.0785
Mg ×1 at 0.8417 0.5918 0.0138
Mg ×1 at 0.5861 0.0723 0.9107
Mg ×1 at 0.2963 0.7332 0.2518
Mg ×1 at 0.6351 0.3757 0.7248
Mg ×1 at 0.9668 0.5106 0.2595
Mg ×1 at 0.8561 0.6316 0.7758
Mg ×1 at 0.5199 0.1958 0.2903
Mg ×1 at 0.3406 0.9273 0.7867
Si ×1 at 0.9208 0.1499 0.2505
Si ×1 at 0.9186 0.0735 0.5825
Si ×1 at 0.9564 0.9586 0.7855
Si ×1 at 0.4190 0.7796 0.0225
Si ×1 at 0.5878 0.8059 0.3328
Si ×1 at 0.2831 0.3296 0.7502
Si ×1 at 0.6049 0.9090 0.1370
Si ×1 at 0.8687 0.2445 0.9034
Si ×1 at 0.5999 0.7202 0.6010
Si ×1 at 0.2509 0.4543 0.4230
Volume 278.3 Å³ per formula unit, formation energy -2 kJ/mol

MgSi2
Space group P-1 (No. 2), 24 atoms in the conventional cell
Cell: a = 6.132 Å, b = 6.650 Å, c = 10.804 Å, α = 88.98 °, β = 86.83 °, γ = 88.91 °
Mg ×2 at 0.7809 0.8329 0.8261
Mg ×2 at 0.0014 0.5747 0.3491
Mg ×2 at 0.7429 0.2752 0.1445
Mg ×2 at 0.5170 0.5114 0.6531
Si ×2 at 0.5636 0.4316 0.9023
Si ×2 at 0.7888 0.2213 0.4182
Si ×2 at 0.5347 0.9112 0.0956
Si ×2 at 0.2972 0.1109 0.6377
Si ×2 at 0.9018 0.8844 0.1568
Si ×2 at 0.6862 0.1317 0.6343
Si ×2 at 0.9478 0.4393 0.9036
Si ×2 at 0.1824 0.2126 0.4312
Volume 55.0 Å³ per formula unit, formation energy 38 kJ/mol